## Relaxed crystal structures (calculated, ±1.2 kcal/mol per atom)

Sc3Ni4Ge4
Space group Immm (No. 71), 22 atoms in the conventional cell
Cell: a = 3.887 Å, b = 6.582 Å, c = 12.858 Å
Sc ×4; neighbours 8 Ge at 2.78–3.50 Å, 6 Ni at 2.84–2.86 Å, 5 Sc at 3.25–3.89 Å
Sc ×2; neighbours 6 Ge at 2.80–2.82 Å, 8 Ni at 3.26 Å, 6 Sc at 3.67–3.89 Å
Ni ×8; neighbours 4 Ge at 2.39–2.40 Å, 3 Ni at 2.58–2.79 Å, 5 Sc at 2.84–3.26 Å
Ge ×4; neighbours 6 Ni at 2.40 Å, 5 Sc at 2.78–3.50 Å
Ge ×4; neighbours 2 Ni at 2.39 Å, 1 Ge at 2.56 Å, 6 Sc at 2.80–2.84 Å
Volume 164.5 Å³ per formula unit, formation energy -204 kcal/mol

Sc3Ni11Ge4
Space group P6_3/mmc (No. 194), 36 atoms in the conventional cell
Cell: a = 8.103 Å, c = 8.348 Å
Sc ×6; neighbours 10 Ni at 2.78–2.89 Å, 6 Ge at 3.06–3.30 Å, 2 Sc at 3.67 Å
Ni ×12; neighbours 3 Ge at 2.38–2.48 Å, 6 Ni at 2.50–2.72 Å, 3 Sc at 2.78–2.83 Å
Ni ×4; neighbours 3 Ge at 2.34 Å, 6 Ni at 2.55–2.62 Å, 3 Sc at 2.89 Å
Ni ×6; neighbours 2 Ge at 2.28 Å, 8 Ni at 2.46–2.62 Å, 2 Sc at 2.86 Å
Ge ×6; neighbours 8 Ni at 2.28–2.48 Å, 4 Sc at 3.06 Å
Ge ×2; neighbours 6 Ni at 2.38 Å, 6 Sc at 3.30 Å
Volume 237.3 Å³ per formula unit, formation energy -232 kcal/mol

Sc6Ni18Ge11
Space group Immm (No. 71), 140 atoms in the conventional cell
Cell: a = 8.149 Å, b = 12.413 Å, c = 18.286 Å
Sc ×8; neighbours 9 Ni at 2.70–2.99 Å, 7 Ge at 2.81–3.30 Å, 1 Sc at 3.33 Å
Sc ×4; neighbours 10 Ni at 2.76–2.95 Å, 5 Ge at 2.90–3.49 Å, 3 Sc at 3.29–3.97 Å
Sc ×8; neighbours 11 Ni at 2.70–3.59 Å, 7 Ge at 2.84–3.30 Å, 1 Sc at 3.97 Å
Sc ×4; neighbours 6 Ge at 2.68–3.02 Å, 10 Ni at 2.78–3.05 Å, 1 Sc at 3.29 Å
Ni ×16; neighbours 4 Ge at 2.37–2.62 Å, 4 Ni at 2.58–3.03 Å, 4 Sc at 2.70–2.86 Å
Ni ×16; neighbours 5 Ge at 2.40–2.62 Å, 4 Ni at 2.58–2.89 Å, 3 Sc at 2.70–3.05 Å
Ni ×4; neighbours 6 Ge at 2.36–2.52 Å, 5 Ni at 2.46–2.59 Å, 2 Sc at 3.59 Å
Ni ×8; neighbours 3 Ge at 2.24–2.43 Å, 6 Ni at 2.51–2.72 Å, 3 Sc at 2.76–2.95 Å
Ni ×8; neighbours 4 Ge at 2.38–2.52 Å, 4 Sc at 2.80–3.19 Å, 5 Ni at 2.82–2.89 Å
Ni ×8; neighbours 4 Ge at 2.36–2.59 Å, 6 Ni at 2.55–2.82 Å, 3 Sc at 2.70–2.83 Å
Ni ×4; neighbours 4 Ge at 2.39 Å, 4 Sc at 2.78–2.99 Å, 5 Ni at 2.81–2.94 Å
Ni ×8; neighbours 4 Ge at 2.31–2.45 Å, 5 Ni at 2.47–2.60 Å, 3 Sc at 2.86–3.22 Å
Ge ×16; neighbours 7 Ni at 2.37–2.62 Å, 1 Ge at 2.72 Å, 4 Sc at 2.89–3.13 Å
Ge ×8; neighbours 6 Ni at 2.31–2.49 Å, 4 Sc at 2.68–3.30 Å, 2 Ge at 2.72 Å
Ge ×4; neighbours 8 Ni at 2.38–2.52 Å, 2 Sc at 2.98 Å
Ge ×4; neighbours 8 Ni at 2.39–2.51 Å, 2 Sc at 3.02 Å
Ge ×8; neighbours 6 Ni at 2.24–2.46 Å, 3 Sc at 2.74–2.84 Å, 1 Ge at 2.87 Å
Ge ×2; neighbours 8 Ni at 2.42–2.59 Å, 4 Sc at 2.81 Å
Ge ×2; neighbours 8 Ni at 2.36–2.52 Å, 6 Sc at 3.30–3.49 Å
Volume 462.5 Å³ per formula unit, formation energy -520 kcal/mol

ScNiGe
Space group Pnma (No. 62), 12 atoms in the conventional cell
Cell: a = 6.439 Å, b = 4.068 Å, c = 7.044 Å
Sc ×4; neighbours 6 Ni at 2.79–3.02 Å, 6 Ge at 2.82–3.01 Å, 6 Sc at 3.28–4.07 Å
Ni ×4; neighbours 4 Ge at 2.37–2.54 Å, 6 Sc at 2.79–3.02 Å
Ge ×4; neighbours 4 Ni at 2.37–2.54 Å, 6 Sc at 2.82–3.01 Å
Volume 46.1 Å³ per formula unit, formation energy -61 kcal/mol

SmNiGe
Space group Pnma (No. 62), 12 atoms in the conventional cell
Cell: a = 7.053 Å, b = 4.285 Å, c = 7.218 Å
Sm ×4; neighbours 6 Ni at 2.92–3.25 Å, 6 Ge at 2.98–3.10 Å, 8 Sm at 3.59–4.78 Å
Ni ×4; neighbours 4 Ge at 2.47–2.70 Å, 6 Sm at 2.92–3.25 Å
Ge ×4; neighbours 4 Ni at 2.47–2.70 Å, 6 Sm at 2.98–3.10 Å
Volume 54.5 Å³ per formula unit, formation energy -58 kcal/mol

Sm2NiGe3
Space group Pmm2 (No. 25), 6 atoms in the conventional cell
Cell: a = 4.087 Å, b = 4.169 Å, c = 7.085 Å
Sm ×1; neighbours 2 Ni at 3.05 Å, 10 Ge at 3.14–3.25 Å, 8 Sm at 4.09–4.17 Å
Sm ×1; neighbours 8 Ge at 3.02–3.15 Å, 4 Ni at 3.18 Å, 8 Sm at 4.09–4.17 Å
Ni ×1; neighbours 3 Ge at 2.29 Å, 6 Sm at 3.05–3.18 Å
Ge ×1; neighbours 3 Ge at 2.46–2.49 Å, 6 Sm at 3.14 Å
Ge ×1; neighbours 2 Ni at 2.30 Å, 1 Ge at 2.46 Å, 6 Sm at 3.02–3.19 Å
Ge ×1; neighbours 1 Ni at 2.29 Å, 2 Ge at 2.49 Å, 6 Sm at 3.10–3.25 Å
Volume 120.7 Å³ per formula unit, formation energy -116 kcal/mol